Relaxed crystal structures (calculated, ±0.7 kcal/mol per atom)

### MgZn2V2O7
Space group P1 (No. 1), 12 atoms in the conventional cell
Cell: a = 5.129 Å, b = 5.382 Å, c = 5.422 Å, α = 87.35 °, β = 73.77 °, γ = 72.65 °
Mg ×1 at 0.9313 0.6568 0.8225; neighbours 6 O at 2.04–2.15 Å
V ×1 at 0.8077 0.8859 0.3237; neighbours 5 O at 1.78–2.09 Å
V ×1 at 0.2387 0.1034 0.7410; neighbours 5 O at 1.71–2.17 Å
Zn ×1 at 0.5990 0.4647 0.5673; neighbours 5 O at 1.94–2.17 Å
Zn ×1 at 0.3825 0.4923 0.1728; neighbours 4 O at 1.90–2.03 Å
O ×1 at 0.5166 0.1920 0.3884; neighbours 2 V at 1.83–2.17 Å, 2 Zn at 2.00 Å
O ×1 at 0.5694 0.8186 0.6880; neighbours 2 V at 1.88–2.09 Å, 1 Zn at 1.99 Å, 1 Mg at 2.11 Å
O ×1 at 0.9565 0.2982 0.6448; neighbours 1 V at 1.71 Å, 1 Zn at 1.94 Å, 1 Mg at 2.15 Å
O ×1 at 0.7053 0.6293 0.1924; neighbours 1 V at 1.85 Å, 2 Zn at 2.03–2.17 Å, 1 Mg at 2.04 Å
O ×1 at 0.0205 0.9385 0.9947; neighbours 2 V at 1.87 Å, 1 Mg at 2.04 Å
O ×1 at 0.3078 0.3841 0.8774; neighbours 1 V at 1.88 Å, 2 Zn at 1.90–2.04 Å, 1 Mg at 2.14 Å
O ×1 at 0.1021 0.7487 0.4495; neighbours 1 V at 1.78 Å, 1 Zn at 2.01 Å, 1 Mg at 2.07 Å
Volume 137.1 Å³ per formula unit, formation energy -627 kcal/mol

### MgZn6V12O24
Space group P3 (No. 143), 43 atoms in the conventional cell
Cell: a = 5.891 Å, c = 15.010 Å
Mg ×1 at 0.6667 0.3333 0.4998; neighbours 6 O at 2.05–2.10 Å
V ×3 at 0.4979 0.5031 0.1622; neighbours 6 O at 1.98–2.05 Å
V ×3 at 0.1662 0.8336 0.5002; neighbours 6 O at 2.02–2.08 Å
V ×1 at 0.3333 0.6667 0.3336; neighbours 6 O at 2.03–2.12 Å
V ×3 at 0.8381 0.1603 0.8365; neighbours 6 O at 1.99–2.05 Å, 2 V at 2.85 Å
V ×1 at 0.0000 0.0000 0.6640; neighbours 6 O at 2.08–2.15 Å
V ×1 at 0.3333 0.6667 0.9568; neighbours 4 O at 1.89–1.92 Å
Zn ×1 at 0.0000 0.0000 0.0442; neighbours 4 O at 1.94–2.00 Å
Zn ×1 at 0.6667 0.3333 0.3464; neighbours 4 O at 1.79–2.04 Å
Zn ×1 at 0.6667 0.3333 0.0015; neighbours 6 O at 2.09–2.11 Å
Zn ×1 at 0.3333 0.6667 0.7069; neighbours 4 O at 1.98–2.01 Å
Zn ×1 at 0.0000 0.0000 0.2924; neighbours 4 O at 1.99–2.01 Å
Zn ×1 at 0.6667 0.3333 0.6542; neighbours 4 O at 1.81–2.04 Å
O ×3 at 0.3541 0.1772 0.0911; neighbours 2 Zn at 1.94–2.09 Å, 2 V at 1.98 Å
O ×1 at 0.6667 0.3333 0.2272; neighbours 1 Zn at 1.79 Å, 3 V at 1.98 Å
O ×3 at 0.1828 0.8181 0.2457; neighbours 1 Zn at 1.99 Å, 3 V at 2.03–2.05 Å
O ×3 at 0.0040 0.5020 0.4200; neighbours 1 Zn at 2.04 Å, 3 V at 2.08–2.12 Å, 1 Mg at 2.10 Å
O ×1 at 0.3333 0.6667 0.0845; neighbours 4 V at 1.92–2.04 Å
O ×1 at 0.3333 0.6667 0.5728; neighbours 1 Zn at 2.01 Å, 3 V at 2.02 Å
O ×3 at 0.8322 0.1680 0.5774; neighbours 1 Zn at 2.04 Å, 1 Mg at 2.05 Å, 3 V at 2.06–2.15 Å
O ×3 at 0.6933 0.8496 0.7554; neighbours 1 Zn at 1.98 Å, 3 V at 2.00–2.08 Å
O ×1 at 0.0000 0.0000 0.4266; neighbours 1 Zn at 2.01 Å, 3 V at 2.02 Å
O ×1 at 0.0000 0.0000 0.9112; neighbours 3 V at 1.99 Å, 1 Zn at 2.00 Å
O ×3 at 0.5094 0.4956 0.9127; neighbours 3 V at 1.89–2.05 Å, 1 Zn at 2.11 Å
O ×1 at 0.6667 0.3333 0.7747; neighbours 1 Zn at 1.81 Å, 3 V at 1.99 Å
Volume 451.1 Å³ per formula unit, formation energy -2283 kcal/mol

### Mg6ZnVO8
Space group P4/mmm (No. 123), 16 atoms in the conventional cell
Cell: a = 4.219 Å, c = 8.420 Å
Mg ×1 at 0.5000 0.5000 0.5000; neighbours 6 O at 2.09–2.11 Å
Mg ×1 at 0.0000 0.0000 0.5000; neighbours 6 O at 2.07–2.11 Å
Mg ×4 at 0.5000 0.0000 0.2512; neighbours 6 O at 2.09–2.12 Å
V ×1 at 0.0000 0.0000 0.0000; neighbours 6 O at 2.11–2.14 Å
Zn ×1 at 0.5000 0.5000 0.0000; neighbours 6 O at 2.11–2.12 Å
O ×2 at 0.5000 0.5000 0.2523; neighbours 5 Mg at 2.09–2.11 Å, 1 Zn at 2.12 Å
O ×2 at 0.0000 0.0000 0.2543; neighbours 5 Mg at 2.07–2.11 Å, 1 V at 2.14 Å
O ×2 at 0.5000 0.0000 0.0000; neighbours 2 Zn at 2.11 Å, 2 V at 2.11 Å, 2 Mg at 2.12 Å
O ×2 at 0.5000 0.0000 0.5000; neighbours 6 Mg at 2.09 Å
Volume 149.8 Å³ per formula unit, formation energy -1038 kcal/mol

### MgZn4V2O8
Space group Imm2 (No. 44), 30 atoms in the conventional cell
Cell: a = 5.910 Å, b = 6.041 Å, c = 8.996 Å
Mg ×2 at 0.5000 0.0000 0.4087; neighbours 4 O at 1.91–2.07 Å
V ×4 at 0.5000 0.2583 0.0947; neighbours 6 O at 1.95–2.10 Å
Zn ×2 at 0.0000 0.5000 0.1954; neighbours 4 O at 1.92–2.02 Å, 2 Zn at 2.46 Å
Zn ×2 at 0.0000 0.0000 0.2448; neighbours 4 O at 1.99–2.01 Å
Zn ×4 at 0.7171 0.5000 0.3963; neighbours 5 O at 1.94–2.17 Å, 1 Zn at 2.46 Å
O ×4 at 0.0000 0.7224 0.3629; neighbours 4 Zn at 1.99–2.17 Å, 1 V at 2.10 Å
O ×4 at 0.2707 0.0000 0.1092; neighbours 2 Zn at 1.94–2.01 Å, 2 V at 2.07 Å
O ×4 at 0.2576 0.5000 0.0653; neighbours 1 Zn at 1.92 Å, 2 V at 2.06 Å, 1 Mg at 2.07 Å
O ×4 at 0.5000 0.7201 0.3110; neighbours 1 Mg at 1.91 Å, 1 V at 1.95 Å, 2 Zn at 2.00 Å
Volume 160.6 Å³ per formula unit, formation energy -719 kcal/mol

### MgZn4V8O16
Space group P1 (No. 1), 29 atoms in the conventional cell
Cell: a = 3.097 Å, b = 9.860 Å, c = 10.218 Å, α = 92.80 °, β = 93.57 °, γ = 95.03 °
Mg ×1 at 0.4453 0.8680 0.1606; neighbours 5 O at 1.92–2.15 Å
V ×1 at 0.8217 0.3796 0.5770; neighbours 5 O at 1.87–2.13 Å
V ×1 at 0.2509 0.1364 0.0629; neighbours 5 O at 1.82–2.22 Å
V ×1 at 0.3326 0.6060 0.0757; neighbours 6 O at 2.04–2.34 Å
V ×1 at 0.1768 0.1110 0.4143; neighbours 6 O at 1.90–2.31 Å
V ×1 at 0.4232 0.5952 0.4428; neighbours 6 O at 1.92–2.26 Å
V ×1 at 0.7669 0.3969 0.9148; neighbours 6 O at 1.96–2.13 Å
V ×1 at 0.7235 0.8971 0.9084; neighbours 5 O at 1.91–2.14 Å
V ×1 at 0.6113 0.8831 0.5812; neighbours 6 O at 2.05–2.47 Å
Zn ×1 at 0.2101 0.1543 0.7426; neighbours 4 O at 1.99–2.04 Å
Zn ×1 at 0.7785 0.3498 0.2453; neighbours 4 O at 1.94–2.00 Å
Zn ×1 at 0.1608 0.6502 0.7427; neighbours 4 O at 1.95–2.13 Å
Zn ×1 at 0.9742 0.8081 0.3527; neighbours 5 O at 1.94–2.28 Å
O ×1 at 0.2606 0.5265 0.8819; neighbours 1 Zn at 1.95 Å, 3 V at 1.96–2.13 Å
O ×1 at 0.7987 0.4735 0.0986; neighbours 1 Zn at 1.98 Å, 3 V at 1.98–2.05 Å
O ×1 at 0.2540 0.2754 0.9526; neighbours 3 V at 1.82–2.04 Å
O ×1 at 0.2397 0.0094 0.8774; neighbours 3 V at 1.92–2.22 Å, 1 Zn at 2.04 Å
O ×1 at 0.1552 0.0218 0.5873; neighbours 1 Zn at 1.99 Å, 3 V at 2.01–2.07 Å
O ×1 at 0.2411 0.2214 0.2390; neighbours 2 V at 1.95–2.15 Å, 2 Zn at 2.00 Å
O ×1 at 0.7290 0.0236 0.0848; neighbours 3 V at 1.91–2.14 Å, 1 Mg at 1.92 Å
O ×1 at 0.4169 0.7007 0.2721; neighbours 2 Zn at 2.00–2.05 Å, 1 Mg at 2.05 Å, 2 V at 2.07–2.16 Å
O ×1 at 0.7390 0.2216 0.4664; neighbours 3 V at 1.87–2.00 Å
O ×1 at 0.8972 0.7754 0.0521; neighbours 3 V at 2.02–2.34 Å, 2 Mg at 2.08 Å
O ×1 at 0.3667 0.4996 0.6089; neighbours 3 V at 1.95–1.99 Å, 1 Zn at 2.13 Å
O ×1 at 0.6915 0.7773 0.7546; neighbours 2 V at 1.91–2.11 Å, 2 Zn at 1.97–2.01 Å
O ×1 at 0.7433 0.2829 0.7361; neighbours 2 V at 1.94–2.09 Å, 2 Zn at 2.00 Å
O ×1 at 0.0245 0.7282 0.5218; neighbours 1 Zn at 1.94 Å, 4 V at 2.05–2.30 Å
O ×1 at 0.5716 0.9607 0.3553; neighbours 2 Zn at 2.04–2.28 Å, 3 V at 2.09–2.47 Å, 1 Mg at 2.15 Å
O ×1 at 0.8618 0.4788 0.3965; neighbours 3 V at 1.92–2.13 Å, 1 Zn at 1.94 Å
Volume 309.8 Å³ per formula unit, formation energy -1436 kcal/mol

### MgZn2V2O7
Space group C2 (No. 5), 24 atoms in the conventional cell
Cell: a = 6.238 Å, b = 9.087 Å, c = 5.157 Å, β = 107.80 °
Mg ×2 at 0.0000 0.7883 0.5000; neighbours 5 O at 2.02 Å
V ×4 at 0.7509 0.4979 0.3708; neighbours 5 O at 1.72–2.07 Å
Zn ×2 at 0.0000 0.6557 0.0000; neighbours 6 O at 2.05–2.20 Å
Zn ×2 at 0.0000 0.3112 0.0000; neighbours 4 O at 1.98–2.10 Å
O ×4 at 0.9500 0.4869 0.7239; neighbours 2 V at 1.87–2.07 Å, 2 Zn at 2.05–2.10 Å
O ×4 at 0.3168 0.3235 0.7585; neighbours 1 V at 1.72 Å, 1 Mg at 2.03 Å, 1 Zn at 2.08 Å
O ×2 at 0.0000 0.0108 0.5000; neighbours 2 V at 1.88 Å, 1 Mg at 2.02 Å
O ×4 at 0.2513 0.6837 0.7835; neighbours 1 V at 1.87 Å, 2 Zn at 1.98–2.20 Å, 1 Mg at 2.02 Å
Volume 139.2 Å³ per formula unit, formation energy -613 kcal/mol


### Zn2VP2O9
Space group I4cm (No. 108), 56 atoms in the conventional cell
Cell: a = 8.893 Å, c = 9.063 Å
V ×4 at 0.0000 0.0000 0.6028; neighbours 5 O at 1.58–2.01 Å
Zn ×8 at 0.1184 0.6184 0.7652; neighbours 5 O at 1.88–2.12 Å
P ×8 at 0.8062 0.6938 0.6206; neighbours 4 O at 1.48–1.56 Å
O ×4 at 0.0000 0.0000 0.9281; neighbours 1 V at 1.58 Å
O ×8 at 0.1047 0.3953 0.7365; neighbours 1 P at 1.54 Å, 2 Zn at 2.01 Å
O ×16 at 0.6729 0.3642 0.6538; neighbours 1 P at 1.56 Å, 1 V at 2.01 Å, 1 Zn at 2.12 Å
O ×8 at 0.6504 0.1504 0.4683; neighbours 1 P at 1.48 Å, 1 Zn at 1.88 Å
Volume 179.2 Å³ per formula unit, formation energy −773 kcal/mol

### ZnVP2O7
Space group P2_1/c (No. 14), 44 atoms in the conventional cell
Cell: a = 7.003 Å, b = 8.400 Å, c = 9.007 Å, β = 113.20 °
V ×4 at 0.7338 0.0737 0.1059; neighbours 6 O at 2.10–2.21 Å
Zn ×4 at 0.1951 0.9435 0.3140; neighbours 5 O at 1.95–2.09 Å
P ×4 at 0.5637 0.7304 0.7471; neighbours 4 O at 1.49–1.60 Å
P ×4 at 0.0310 0.2205 0.4676; neighbours 4 O at 1.52–1.58 Å
O ×4 at 0.2487 0.1656 0.5962; neighbours 2 P at 1.58–1.60 Å
O ×4 at 0.6202 0.6121 0.1992; neighbours 1 P at 1.49 Å, 1 Zn at 1.95 Å
O ×4 at 0.0514 0.3837 0.4019; neighbours 1 P at 1.52 Å, 1 Zn at 2.09 Å, 1 V at 2.21 Å
O ×4 at 0.4729 0.1005 0.8781; neighbours 1 P at 1.52 Å, 2 V at 2.10–2.16 Å
O ×4 at 0.9809 0.0898 0.3413; neighbours 1 P at 1.52 Å, 1 Zn at 2.03 Å, 1 V at 2.15 Å
O ×4 at 0.8775 0.2740 0.0490; neighbours 1 P at 1.52 Å, 1 Zn at 2.07 Å, 1 V at 2.12 Å
O ×4 at 0.3833 0.7623 0.3013; neighbours 1 P at 1.52 Å, 1 Zn at 2.05 Å, 1 V at 2.10 Å
Volume 121.8 Å³ per formula unit, formation energy −616 kcal/mol

### ZnV2P2O9
Space group Pnma (No. 62), 56 atoms in the conventional cell
Cell: a = 14.127 Å, b = 6.183 Å, c = 7.147 Å
V ×4 at 0.8761 0.7500 0.3557; neighbours 6 O at 1.91–2.08 Å
V ×4 at 0.0000 0.5000 0.0000; neighbours 6 O at 1.94–2.06 Å
Zn ×4 at 0.7740 0.7500 0.9195; neighbours 5 O at 2.06–2.21 Å
P ×4 at 0.9263 0.2500 0.3718; neighbours 4 O at 1.48–1.54 Å
P ×4 at 0.6929 0.7500 0.3864; neighbours 4 O at 1.53–1.55 Å
O ×8 at 0.3657 0.0378 0.6087; neighbours 1 P at 1.55 Å, 1 V at 2.06 Å, 1 Zn at 2.21 Å
O ×4 at 0.4724 0.2500 0.3232; neighbours 1 P at 1.54 Å, 2 V at 2.03 Å
O ×4 at 0.9499 0.7500 0.1318; neighbours 3 V at 1.91–1.94 Å
O ×4 at 0.7536 0.7500 0.2053; neighbours 1 P at 1.55 Å, 1 V at 2.04 Å, 1 Zn at 2.06 Å
O ×8 at 0.3561 0.4395 0.1176; neighbours 1 P at 1.54 Å, 1 V at 1.95 Å, 1 Zn at 2.20 Å
O ×4 at 0.0005 0.7500 0.4802; neighbours 1 P at 1.48 Å, 1 V at 1.97 Å
O ×4 at 0.7353 0.2500 0.0467; neighbours 1 P at 1.53 Å, 1 V at 2.08 Å
Volume 156.1 Å³ per formula unit, formation energy −794 kcal/mol


LiZn2V2Si2O10 polymorphs (±11 kJ/mol)

a) P1, 180.2 Å³ per formula unit, relative energy 3.5 kJ/mol
   Li: 4 O at 1.83–2.02 Å
   V: 6 O at 1.75–2.06 Å
   Zn: 5 to 6 O at 1.98–2.30 Å
   Si: 4 O at 1.62–1.65 Å
   O: 0 to 1 Si at 1.62–1.65 Å, 1 to 2 V at 1.75–2.06 Å, 1 to 2 Zn at 1.98–2.30 Å, 0 to 1 Li at 1.83–2.02 Å
b) P1, 177.1 Å³ per formula unit, relative energy 8.5 kJ/mol
   Li: 5 O at 1.96–2.17 Å
   V: 6 O at 1.75–2.09 Å
   Zn: 4 to 5 O at 1.95–2.21 Å
   Si: 4 O at 1.61–1.65 Å
   O: 0 to 1 Si at 1.61–1.65 Å, 0 to 1 Zn at 1.95–2.21 Å, 1 to 2 V at 1.75–2.09 Å, 0 to 1 Li at 1.96–2.17 Å
c) P-1, 177.7 Å³ per formula unit, relative energy 0.0 kJ/mol
   Li: 6 O at 2.01–2.15 Å
   V: 6 O at 1.82–2.07 Å
   Zn: 5 O at 1.99–2.11 Å
   Si: 4 O at 1.61–1.64 Å
   O: 0 to 1 Si at 1.61–1.64 Å, 0 to 2 Zn at 1.99–2.11 Å, 1 to 2 V at 1.82–2.07 Å, 0 to 1 Li at 2.01–2.15 Å


Isostructural ZrT2, T = Mn, Tc and Re, P6_3/mmc (No. 194) (±1.2 kcal/mol per atom)

ZrMn2: a 5.001 Å; c 8.235 Å; volume per formula unit 44.6 Å³; shortest distance from T 2.45 Å; formation energy from the elements −15 kcal/mol. ZrTc2: a 5.201 Å; c 8.653 Å; volume per formula unit 50.7 Å³; shortest distance from T 2.52 Å; formation energy from the elements −24 kcal/mol. ZrRe2: a 5.264 Å; c 8.610 Å; volume per formula unit 51.6 Å³; shortest distance from T 2.56 Å; formation energy from the elements −26 kcal/mol.


Relaxed crystal structures (±5 kJ/mol per atom)

### Zr3Zn2
Space group P4_2/mnm (No. 136), 20 atoms in the conventional cell
Cell: a = 7.559 Å, c = 6.813 Å
Zr ×4 at 0.5000 0.0000 0.2500; neighbours 4 Zn at 3.03 Å, 10 Zr at 3.20–3.41 Å
Zr ×4 at 0.7063 0.2937 0.0000; neighbours 6 Zn at 2.78–2.88 Å, 10 Zr at 3.20–4.34 Å
Zr ×4 at 0.1500 0.1500 0.0000; neighbours 6 Zn at 2.79–2.92 Å, 11 Zr at 3.21–4.34 Å
Zn ×8 at 0.3793 0.3793 0.1952; neighbours 2 Zn at 2.58–2.66 Å, 8 Zr at 2.78–3.03 Å
Volume 97.3 Å³ per formula unit, formation energy -88 kJ/mol

### Zr
Space group P6_3/mmc (No. 194), 2 atoms in the conventional cell
Cell: a = 3.221 Å, c = 5.139 Å
Zr ×2 at 0.3333 0.6667 0.2500; neighbours 12 Zr at 3.17–3.22 Å
Volume 23.1 Å³ per formula unit, formation energy 0 kJ/mol
Same arrangement of atoms: Pb, Co, Os, Li


Isostructural ZrE2, E = V, Cr, Mn, Fe and Ni, Fd-3m (No. 227) (±1.2 kcal/mol per atom)

compound,a (Å),volume per formula unit (Å³),shortest distance from E (Å),energy of formation (kcal/mol)
ZrV2,7.379,50.2,2.61,3
ZrCr2,7.178,46.2,2.54,-5
ZrMn2,7.094,44.6,2.51,-14
ZrFe2,7.058,44.0,2.50,-19
ZrNi2,6.935,41.7,2.45,-29